Relaxed crystal structures (computed, ±5 kJ/mol per atom)

### Cu3H2O2F4
Space group P2_1/c (No. 14), 22 atoms in the conventional cell
Cell: a = 5.480 Å, b = 4.743 Å, c = 9.824 Å, β = 121.33 °
Cu ×4 at 0.6660 0.5417 0.1762
Cu ×2 at 0.0000 0.5000 0.0000
H ×4 at 0.6663 0.8716 0.9588
O ×4 at 0.6664 0.6733 0.9861
F ×4 at 0.9613 0.7068 0.8203
F ×4 at 0.3249 0.6504 0.6513
Volume 109.0 Å³ per formula unit, formation energy -1606 kJ/mol

### TaVTc2
Space group P4/mmm (No. 123), 4 atoms in the conventional cell
Cell: a = 4.375 Å, c = 3.100 Å
Ta ×1 at 0.0000 0.0000 0.5000
V ×1 at 0.5000 0.5000 0.5000
Tc ×2 at 0.0000 0.5000 0.0000
Volume 59.3 Å³ per formula unit, formation energy -168 kJ/mol

### Li2V2S3O12
Space group Pbcn (No. 60), 76 atoms in the conventional cell
Cell: a = 12.270 Å, b = 8.585 Å, c = 8.812 Å
Li ×8 at 0.6805 0.2121 0.7750
V ×8 at 0.6135 0.2521 0.4580
S ×4 at 0.5000 0.4494 0.7500
S ×8 at 0.6497 0.1050 0.1020
O ×8 at 0.5375 0.1437 0.0697
O ×8 at 0.5603 0.5413 0.8594
O ×8 at 0.5788 0.3460 0.6719
O ×8 at 0.6638 0.0655 0.6085
O ×8 at 0.6848 0.1709 0.2487
O ×8 at 0.7203 0.8327 0.4801
Volume 232.1 Å³ per formula unit, formation energy -3596 kJ/mol